Crystal structures (calculated, ±0.03 eV per atom)

### MgV2S4
Space group C2/m (No. 12), 14 atoms in the conventional cell
Cell: a = 5.661 Å, b = 3.269 Å, c = 12.325 Å, β = 98.97 °
Mg ×2 at 0.0000 0.0000 0.5000
V ×4 at 0.4118 0.5000 0.2402
S ×4 at 0.7876 0.5000 0.3656
S ×4 at 0.2952 0.5000 0.8785
Volume 112.6 Å³ per formula unit, formation energy -7.75 eV per formula unit

---

### BaCaCrBiO6
Space group F-43m (No. 216), 40 atoms in the conventional cell
Cell: a = 8.050 Å
Ba ×4 at 0.7500 0.2500 0.7500
Ca ×4 at 0.2500 0.2500 0.7500
Cr ×4 at 0.0000 0.0000 0.0000
Bi ×4 at 0.0000 0.0000 0.5000
O ×24 at 0.7541 0.5000 0.5000
Volume 130.4 Å³ per formula unit, formation energy -21.96 eV per formula unit
Same arrangement of atoms: CaEuGaZrO6, NaCaGdWO6, SrEuDySbO6, CaZrTiSnO6